## AlC3N3 polymorphs (calculated, ±1.1 kcal/mol)

a) R3m, 140.3 Å³ per formula unit, relative energy 0.0 kcal/mol
   Al: 3 N at 1.96 Å
   C: 1 N at 1.16 Å
   N: 1 C at 1.16 Å, 1 Al at 1.96 Å
b) P-42_1m, 140.4 Å³ per formula unit, relative energy 0.1 kcal/mol
   Al: 3 N at 1.96 Å
   C: 1 N at 1.16 Å
   C: 1 N at 1.16 Å
   N: 1 C at 1.16 Å, 1 Al at 1.96 Å
   N: 1 C at 1.16 Å, 1 Al at 1.96 Å

## AlC5NCl polymorphs (±7 meV/atom)

1) P2_1/m, 132.3 Å³ per formula unit, energy above the lowest 77 meV/atom; a = 6.171 Å, b = 7.044 Å, c = 6.380 Å, β = 107.4 °
   Al (0.613, 0.750, 0.308): 1 N at 1.91 Å, 2 C at 1.97 Å, 1 Cl at 2.11 Å
   C (0.086, 0.750, 0.195): 1 N at 1.26 Å, 2 C at 1.44 Å
   C (0.948, 0.587, 0.202): 2 C at 1.24–1.44 Å
   C (0.764, 0.531, 0.222): 1 C at 1.24 Å, 1 Al at 1.97 Å
   N (0.290, 0.750, 0.191): 1 C at 1.26 Å, 1 Al at 1.91 Å
   Cl (0.659, 0.750, 0.651): 1 Al at 2.11 Å

2) P-1, 119.0 Å³ per formula unit, energy above the lowest 0 meV/atom; a = 5.753 Å, b = 6.166 Å, c = 7.226 Å, α = 89.1 °, β = 68.2 °, γ = 89.4 °
   Al (0.483, 0.324, 0.683): 2 C at 1.94–1.96 Å, 1 N at 2.08 Å, 2 Cl at 2.23–2.36 Å
   C (0.779, 0.155, 0.670): 2 C at 1.47–1.49 Å, 1 Al at 1.96 Å
   C (0.942, 0.306, 0.721): 2 C at 1.47–1.56 Å, 1 N at 1.48 Å
   C (0.246, 0.895, 0.121): 1 N at 1.45 Å, 2 C at 1.49–1.53 Å
   C (0.140, 0.225, 0.806): 2 C at 1.34–1.56 Å, 1 Al at 1.94 Å
   C (0.011, 0.923, 0.071): 3 C at 1.34–1.53 Å
   N (0.685, 0.330, 0.869): 2 C at 1.45–1.48 Å, 1 Al at 2.08 Å
   Cl (0.494, 0.684, 0.649): 2 Al at 2.23–2.36 Å

## AlCNO5 polymorphs

a) Cmcm, 121.2 Å³ per formula unit, relative energy 884 meV/atom
   Al: 6 O at 1.84–1.89 Å
   C: 3 O at 1.25–1.31 Å
   O: 1 C at 1.31 Å
   O: 1 C at 1.25 Å, 1 Al at 1.89 Å
   O: 2 Al at 1.84 Å
b) Cc, 101.2 Å³ per formula unit, relative energy 0 meV/atom
   Al: 4 O at 1.73–1.80 Å
   C: 3 O at 1.23–1.31 Å
   N: 1 O at 1.08 Å
   O: 1 C at 1.23 Å
   O: 1 C at 1.31 Å, 1 Al at 1.80 Å
   O: 1 C at 1.31 Å, 1 Al at 1.79 Å
   O: 1 N at 1.08 Å
   O: 2 Al at 1.73 Å